Relaxed crystal structures (calculated, ±5 kJ/mol per atom)

### NbWN3
Space group C2/m (No. 12), 20 atoms in the conventional cell
Cell: a = 9.834 Å, b = 3.919 Å, c = 6.823 Å, β = 91.50 °
Nb ×4 at 0.2737 0.5000 0.6702; neighbours 5 N at 1.88–2.17 Å
W ×4 at 0.6252 0.5000 0.9169; neighbours 6 N at 1.92–2.27 Å, 1 W at 2.74 Å
N ×4 at 0.4499 0.5000 0.7851; neighbours 1 Nb at 1.88 Å, 2 W at 1.92–2.18 Å
N ×4 at 0.7109 0.5000 0.6343; neighbours 3 Nb at 2.07–2.09 Å, 1 W at 2.12 Å
N ×4 at 0.6631 0.0000 0.9413; neighbours 3 W at 2.00–2.27 Å, 1 Nb at 2.17 Å
Volume 65.7 Å³ per formula unit, formation energy -231 kJ/mol

### Zn3Nb3N
Space group Fd-3m (No. 227), 112 atoms in the conventional cell, origin choice 2
Cell: a = 11.609 Å
Nb ×48 at 0.6250 0.6250 0.3074; neighbours 2 N at 2.16 Å, 6 Zn at 2.75–3.05 Å, 4 Nb at 2.99 Å
Zn ×32 at 0.0423 0.0423 0.7077; neighbours 6 Zn at 2.51–2.72 Å, 6 Nb at 2.75–3.05 Å
Zn ×16 at 0.7500 0.7500 0.5000; neighbours 6 Zn at 2.51 Å, 6 Nb at 3.04 Å
N ×16 at 0.7500 0.7500 0.0000; neighbours 6 Nb at 2.16 Å
Volume 97.8 Å³ per formula unit, formation energy -386 kJ/mol

### NdN
Space group Pm-3m (No. 221), 2 atoms in the conventional cell
Cell: a = 3.058 Å
Nd ×1 at 0.0000 0.0000 0.0000; neighbours 8 N at 2.65 Å
N ×1 at 0.5000 0.5000 0.5000; neighbours 8 Nd at 2.65 Å
Volume 28.6 Å³ per formula unit, formation energy -174 kJ/mol

### NdN2
Space group Cm (No. 8), 18 atoms in the conventional cell
Cell: a = 12.176 Å, b = 4.780 Å, c = 6.014 Å, β = 117.28 °
Nd ×2 at 0.8654 0.5000 0.0718; neighbours 8 N at 2.21–2.74 Å
Nd ×2 at 0.6753 0.5000 0.4541; neighbours 7 N at 2.24–2.68 Å
Nd ×2 at 0.5845 0.0000 0.8203; neighbours 6 N at 2.29–2.62 Å
N ×2 at 0.6576 0.5000 0.8159; neighbours 4 Nd at 2.28–2.55 Å
N ×2 at 0.6120 0.0000 0.2438; neighbours 1 N at 1.24 Å, 4 Nd at 2.41–2.69 Å
N ×2 at 0.8193 0.0000 0.1455; neighbours 1 N at 1.18 Å, 3 Nd at 2.54–2.62 Å
N ×2 at 0.8784 0.5000 0.7175; neighbours 3 Nd at 2.21–2.29 Å
N ×2 at 0.6047 0.0000 0.4433; neighbours 1 N at 1.24 Å, 4 Nd at 2.39–2.74 Å
N ×2 at 0.9282 0.0000 0.2436; neighbours 1 N at 1.18 Å, 3 Nd at 2.58–2.68 Å
Volume 51.9 Å³ per formula unit, formation energy -166 kJ/mol